Relaxed crystal structures (calculated, ±1.2 kcal/mol per atom)

### CH3F14NSb2
Space group P2_1/m (No. 11), 42 atoms in the conventional cell
Cell: a = 7.443 Å, b = 7.525 Å, c = 9.539 Å, β = 100.46 °
Sb ×2 at 0.7490 0.2500 0.9786; neighbours 6 F at 1.85–2.04 Å
Sb ×2 at 0.0038 0.2500 0.6623; neighbours 6 F at 1.85–2.02 Å
H ×2 at 0.3215 0.2500 0.1736; neighbours 1 N at 1.03 Å
H ×4 at 0.2142 0.3613 0.2868; neighbours 1 N at 1.03 Å
C ×2 at 0.4583 0.2500 0.3821; neighbours 3 F at 1.31 Å, 1 N at 1.47 Å
N ×2 at 0.2897 0.2500 0.2738; neighbours 3 H at 1.03 Å, 1 C at 1.47 Å
F ×2 at 0.5867 0.2500 0.8067; neighbours 1 Sb at 1.85 Å
F ×4 at 0.7650 0.0033 0.9654; neighbours 1 Sb at 1.87 Å
F ×2 at 0.9556 0.2500 0.8638; neighbours 2 Sb at 2.02–2.04 Å
F ×2 at 0.0274 0.2500 0.4720; neighbours 1 Sb at 1.86 Å
F ×4 at 0.1737 0.0737 0.7198; neighbours 1 Sb at 1.85 Å
F ×4 at 0.8196 0.4238 0.6324; neighbours 1 Sb at 1.88 Å
F ×2 at 0.5677 0.2500 0.0893; neighbours 1 Sb at 1.86 Å
F ×2 at 0.9408 0.2500 0.1337; neighbours 1 Sb at 1.86 Å
F ×4 at 0.5522 0.1068 0.3652; neighbours 1 C at 1.31 Å
F ×2 at 0.4138 0.2500 0.5092; neighbours 1 C at 1.31 Å
Volume 262.7 Å³ per formula unit, formation energy -954 kcal/mol

---

### Li4Cu2Mn3V3O16
Space group P1 (No. 1), 28 atoms in the conventional cell
Cell: a = 5.696 Å, b = 5.714 Å, c = 9.626 Å, α = 92.30 °, β = 92.37 °, γ = 119.27 °
Li ×1 at 0.6361 0.3174 0.1061; neighbours 4 O at 1.87–2.11 Å
Li ×1 at 0.0712 0.0435 0.0095; neighbours 4 O at 1.78–1.99 Å
Li ×1 at 0.0242 0.0455 0.5063; neighbours 4 O at 1.79–1.93 Å
Li ×1 at 0.3406 0.6481 0.6000; neighbours 4 O at 1.85–2.03 Å
Mn ×1 at 0.3570 0.1498 0.7836; neighbours 6 O at 1.84–1.98 Å, 1 V at 2.82 Å
Mn ×1 at 0.1481 0.3464 0.2838; neighbours 6 O at 1.85–1.96 Å, 1 Mn at 2.80 Å
Mn ×1 at 0.1608 0.8430 0.2812; neighbours 6 O at 1.86–1.99 Å, 1 Mn at 2.80 Å, 1 V at 2.84 Å
V ×1 at 0.8726 0.2010 0.7687; neighbours 6 O at 1.71–2.26 Å, 1 Mn at 2.82 Å, 1 V at 2.87 Å
V ×1 at 0.8233 0.6760 0.8024; neighbours 6 O at 1.67–2.30 Å, 1 V at 2.87 Å
V ×1 at 0.6559 0.8284 0.2922; neighbours 6 O at 1.75–2.03 Å, 1 Mn at 2.84 Å
Cu ×1 at 0.6572 0.3283 0.5068; neighbours 6 O at 1.96–2.45 Å
Cu ×1 at 0.3208 0.6569 0.0145; neighbours 6 O at 1.98–2.36 Å
O ×1 at 0.8354 0.1782 0.3926; neighbours 1 Li at 1.92 Å, 1 V at 1.93 Å, 1 Mn at 1.94 Å, 1 Cu at 1.96 Å
O ×1 at 0.9747 0.4549 0.6579; neighbours 2 V at 1.71–2.30 Å, 1 Li at 1.94 Å, 1 Cu at 2.08 Å
O ×1 at 0.6935 0.3347 0.8910; neighbours 1 Mn at 1.90 Å, 2 V at 1.95 Å, 1 Li at 2.11 Å
O ×1 at 0.0070 0.9765 0.6859; neighbours 1 Li at 1.79 Å, 1 Mn at 1.92 Å, 2 V at 1.95 Å
O ×1 at 0.9775 0.9996 0.1847; neighbours 1 Li at 1.78 Å, 2 Mn at 1.91 Å, 1 V at 1.97 Å
O ×1 at 0.8367 0.7120 0.3918; neighbours 1 V at 1.75 Å, 1 Li at 1.93 Å, 1 Mn at 1.99 Å, 1 Cu at 2.28 Å
O ×1 at 0.5192 0.9956 0.6826; neighbours 1 Mn at 1.84 Å, 1 Li at 1.85 Å, 1 V at 1.89 Å, 1 Cu at 2.45 Å
O ×1 at 0.5163 0.4501 0.6663; neighbours 1 Mn at 1.94 Å, 1 Li at 1.95 Å, 1 V at 1.98 Å, 1 Cu at 2.01 Å
O ×1 at 0.7149 0.8444 0.9018; neighbours 2 V at 1.67–2.26 Å, 1 Li at 1.99 Å, 1 Cu at 2.30 Å
O ×1 at 0.3144 0.1763 0.3919; neighbours 1 Li at 1.87 Å, 2 Mn at 1.91–1.96 Å, 1 Cu at 1.97 Å
O ×1 at 0.4417 0.4997 0.1675; neighbours 1 Mn at 1.90 Å, 1 Li at 1.95 Å, 1 V at 1.98 Å, 1 Cu at 2.02 Å
O ×1 at 0.4481 0.9541 0.1681; neighbours 1 Mn at 1.86 Å, 1 Li at 1.95 Å, 1 Cu at 2.02 Å, 1 V at 2.03 Å
O ×1 at 0.3236 0.6817 0.3916; neighbours 2 Mn at 1.90 Å, 1 V at 1.97 Å, 1 Li at 2.03 Å
O ×1 at 0.1888 0.3249 0.8907; neighbours 1 Li at 1.87 Å, 1 V at 1.91 Å, 1 Mn at 1.98 Å, 1 Cu at 1.98 Å
O ×1 at 0.9936 0.5099 0.1806; neighbours 2 Mn at 1.85 Å, 1 Li at 1.87 Å, 1 Cu at 2.36 Å
O ×1 at 0.1818 0.8408 0.8937; neighbours 1 Li at 1.91 Å, 1 V at 1.93 Å, 1 Mn at 1.94 Å, 1 Cu at 1.98 Å
Volume 272.4 Å³ per formula unit, formation energy -1315 kcal/mol

---

### NaNbGe3P6O24
Space group P3 (No. 143), 105 atoms in the conventional cell
Cell: a = 8.150 Å, c = 21.665 Å
Na ×1 at 0.0000 0.0000 0.9975; neighbours 6 O at 2.34–2.45 Å
Na ×1 at 0.6667 0.3333 0.8347; neighbours 6 O at 2.48–2.53 Å
Na ×1 at 0.6667 0.3333 0.3316; neighbours 6 O at 2.39–2.41 Å
Nb ×1 at 0.0000 0.0000 0.6466; neighbours 6 O at 1.94 Å
Nb ×1 at 0.0000 0.0000 0.1421; neighbours 6 O at 1.92–1.97 Å
Nb ×1 at 0.3333 0.6667 0.5249; neighbours 6 O at 1.94 Å
Ge ×1 at 0.0000 0.0000 0.3509; neighbours 6 O at 1.85–1.87 Å
Ge ×1 at 0.0000 0.0000 0.8577; neighbours 6 O at 1.85–1.86 Å
Ge ×1 at 0.6667 0.3333 0.6883; neighbours 6 O at 1.85 Å
Ge ×1 at 0.6667 0.3333 0.1875; neighbours 6 O at 1.84–1.88 Å
Ge ×1 at 0.6667 0.3333 0.9786; neighbours 6 O at 1.85–1.88 Å
Ge ×1 at 0.6667 0.3333 0.4746; neighbours 6 O at 1.84–1.87 Å
Ge ×1 at 0.3333 0.6667 0.0197; neighbours 6 O at 1.86 Å
Ge ×1 at 0.3333 0.6667 0.3143; neighbours 6 O at 1.85–1.87 Å
Ge ×1 at 0.3333 0.6667 0.8112; neighbours 6 O at 1.84 Å
P ×3 at 0.2928 0.0009 0.2525; neighbours 4 O at 1.51–1.54 Å
P ×3 at 0.2914 0.2924 0.7537; neighbours 4 O at 1.50–1.54 Å
P ×3 at 0.9393 0.3361 0.5844; neighbours 4 O at 1.51–1.53 Å
P ×3 at 0.9519 0.6081 0.0802; neighbours 4 O at 1.51–1.54 Å
P ×3 at 0.6198 0.6708 0.9176; neighbours 4 O at 1.51–1.54 Å
P ×3 at 0.6249 0.9581 0.4127; neighbours 4 O at 1.51–1.54 Å
O ×3 at 0.2174 0.0771 0.3028; neighbours 1 P at 1.53 Å, 1 Ge at 1.87 Å
O ×3 at 0.2003 0.1817 0.8122; neighbours 1 P at 1.52 Å, 1 Ge at 1.85 Å
O ×3 at 0.7838 0.9316 0.7002; neighbours 1 P at 1.54 Å, 1 Nb at 1.94 Å
O ×3 at 0.7988 0.8127 0.1918; neighbours 1 P at 1.54 Å, 1 Nb at 1.92 Å
O ×3 at 0.8770 0.4115 0.6381; neighbours 1 P at 1.52 Å, 1 Ge at 1.85 Å
O ×3 at 0.8611 0.5162 0.1413; neighbours 1 P at 1.52 Å, 1 Ge at 1.84 Å
O ×3 at 0.4557 0.2669 0.0267; neighbours 1 P at 1.53 Å, 1 Ge at 1.85 Å
O ×3 at 0.4796 0.1497 0.5228; neighbours 1 P at 1.51 Å, 1 Ge at 1.84 Å
O ×3 at 0.5478 0.7371 0.9716; neighbours 1 P at 1.53 Å, 1 Ge at 1.86 Å
O ×3 at 0.5340 0.8553 0.4736; neighbours 1 P at 1.54 Å, 1 Nb at 1.94 Å
O ×3 at 0.1161 0.5902 0.3623; neighbours 1 P at 1.53 Å, 1 Ge at 1.87 Å
O ×3 at 0.1407 0.4793 0.8576; neighbours 1 P at 1.51 Å, 1 Ge at 1.85 Å
O ×3 at 0.0741 0.8634 0.4004; neighbours 1 P at 1.51 Å, 1 Ge at 1.85 Å
O ×3 at 0.9870 0.1697 0.9124; neighbours 1 P at 1.53 Å, 1 Ge at 1.86 Å, 1 Na at 2.34 Å
O ×3 at 0.9082 0.1375 0.5976; neighbours 1 P at 1.53 Å, 1 Nb at 1.95 Å
O ×3 at 0.0176 0.8211 0.0855; neighbours 1 P at 1.54 Å, 1 Nb at 1.97 Å, 1 Na at 2.45 Å
O ×3 at 0.7386 0.1980 0.7405; neighbours 1 P at 1.54 Å, 1 Ge at 1.87 Å, 1 Na at 2.53 Å
O ×3 at 0.6460 0.4990 0.2435; neighbours 1 P at 1.52 Å, 1 Ge at 1.88 Å, 1 Na at 2.39 Å
O ×3 at 0.5986 0.4733 0.9262; neighbours 1 P at 1.54 Å, 1 Ge at 1.88 Å, 1 Na at 2.48 Å
O ×3 at 0.6905 0.1682 0.4206; neighbours 1 P at 1.53 Å, 1 Ge at 1.87 Å, 1 Na at 2.41 Å
O ×3 at 0.4177 0.5387 0.0697; neighbours 1 P at 1.51 Å, 1 Ge at 1.86 Å
O ×3 at 0.3167 0.8477 0.5786; neighbours 1 P at 1.52 Å, 1 Nb at 1.94 Å
O ×3 at 0.2610 0.8047 0.2650; neighbours 1 P at 1.51 Å, 1 Ge at 1.85 Å
O ×3 at 0.3588 0.5002 0.7599; neighbours 1 P at 1.50 Å, 1 Ge at 1.84 Å
Volume 415.5 Å³ per formula unit, formation energy -1951 kcal/mol

---

### Rb2Ba8CaSb6O2
Space group Fmm2 (No. 42), 76 atoms in the conventional cell
Cell: a = 13.446 Å, b = 16.677 Å, c = 12.625 Å
Rb ×8 at 0.7394 0.0000 0.7456; neighbours 6 Sb at 3.38–4.17 Å, 1 Ca at 3.69 Å, 8 Ba at 4.22–4.92 Å
Ba ×16 at 0.1565 0.6505 0.4922; neighbours 1 O at 2.63 Å, 5 Sb at 3.54–3.86 Å, 2 Rb at 4.22–4.24 Å
Ba ×8 at 0.5000 0.6998 0.6720; neighbours 1 O at 2.39 Å, 1 Ca at 3.34 Å, 3 Sb at 3.60–4.29 Å, 2 Rb at 4.92 Å
Ba ×8 at 0.5000 0.6359 0.3722; neighbours 1 O at 2.53 Å, 5 Sb at 3.49–4.16 Å, 1 Ca at 4.22 Å, 2 Rb at 4.25 Å
Ca ×4 at 0.0000 0.5000 0.1546; neighbours 3 Sb at 2.89–2.92 Å, 4 Ba at 3.34–4.22 Å, 2 Rb at 3.69 Å
Sb ×8 at 0.3427 0.0000 0.9984; neighbours 1 Ca at 2.89 Å, 2 Rb at 3.38–3.42 Å, 4 Ba at 3.49–3.55 Å
Sb ×4 at 0.5000 0.5000 0.1136; neighbours 1 Sb at 2.88 Å, 6 Ba at 3.62–3.97 Å, 2 Rb at 3.62 Å
Sb ×4 at 0.0000 0.5000 0.3857; neighbours 1 Sb at 2.88 Å, 1 Ca at 2.92 Å, 6 Ba at 3.54–4.29 Å, 2 Rb at 3.93 Å
Sb ×8 at 0.2500 0.7500 0.2497; neighbours 8 Ba at 3.60–4.16 Å, 2 Rb at 4.17 Å
O ×8 at 0.5000 0.7546 0.4969; neighbours 4 Ba at 2.39–2.63 Å
Volume 707.8 Å³ per formula unit, formation energy -584 kcal/mol